Crystal structures (computed, from a machine-learned potential, ±0.7 kcal/mol per atom)

### LiFeF3
Space group Pnma (No. 62), 20 atoms in the conventional cell
Cell: a = 5.230 Å, b = 7.738 Å, c = 4.909 Å
Li ×4 at 0.5000 0.5000 0.0000
Fe ×4 at 0.9277 0.2500 0.0399
F ×4 at 0.4246 0.7500 0.1636
F ×8 at 0.2057 0.0860 0.2024
Volume 49.7 Å³ per formula unit, formation energy -311 kcal/mol

---

### LiMnFeF6
Space group P321 (No. 150), 27 atoms in the conventional cell
Cell: a = 8.665 Å, c = 4.699 Å
Li ×3 at 0.7048 0.0000 0.0000
Mn ×3 at 0.6374 0.6374 0.5000
Fe ×2 at 0.6667 0.3333 0.9987
Fe ×1 at 0.0000 0.0000 0.5000
F ×6 at 0.8853 0.7859 0.7267
F ×6 at 0.5417 0.4199 0.7694
F ×6 at 0.2213 0.4527 0.7753
Volume 101.8 Å³ per formula unit, formation energy -597 kcal/mol
Same arrangement of atoms: LiMgAlF6, LiMnGaF6, LiNiTiF6

---

### LiMnFeF6
Space group P321 (No. 150), 27 atoms in the conventional cell
Cell: a = 8.622 Å, c = 4.621 Å
Li ×2 at 0.6667 0.3333 0.4946
Li ×1 at 0.0000 0.0000 0.0000
Mn ×3 at 0.0000 0.3543 0.0000
Fe ×3 at 0.3124 0.3124 0.5000
F ×6 at 0.8909 0.4673 0.2702
F ×6 at 0.7828 0.5614 0.7236
F ×6 at 0.8883 0.1091 0.2418
Volume 99.2 Å³ per formula unit, formation energy -599 kcal/mol
Same arrangement of atoms: LiMnVF6

---

### Na3Li3Fe2F12
Space group Ia-3d (No. 230), 160 atoms in the conventional cell
Cell: a = 12.261 Å
Na ×24 at 0.5000 0.2500 0.3750
Li ×24 at 0.3750 0.0000 0.2500
Fe ×16 at 0.2500 0.2500 0.2500
F ×96 at 0.7199 0.1040 0.7005
Volume 230.4 Å³ per formula unit, formation energy -1362 kcal/mol
Same arrangement of atoms: Zn3Cu2Ge3O12, Ca3Cr2Ti3O12, Li3Nd3W2O12, Sr3Tm2Ge3O12

---

### NaLiFePO4F
Space group Pnma (No. 62), 72 atoms in the conventional cell
Cell: a = 10.961 Å, b = 6.291 Å, c = 11.347 Å
Na ×8 at 0.7232 0.0066 0.1529
Li ×4 at 0.7697 0.2500 0.9104
Li ×4 at 0.9451 0.2500 0.2673
Fe ×4 at 0.5000 0.0000 0.5000
Fe ×4 at 0.5000 0.0000 0.0000
P ×4 at 0.5423 0.2500 0.7579
P ×4 at 0.7463 0.2500 0.4210
O ×8 at 0.6797 0.0488 0.4632
O ×4 at 0.7666 0.2500 0.2895
O ×4 at 0.6814 0.2500 0.7597
O ×4 at 0.8726 0.2500 0.4843
O ×4 at 0.9932 0.2500 0.8695
O ×8 at 0.5066 0.5477 0.1793
F ×4 at 0.6308 0.2500 0.0271
F ×4 at 0.9388 0.2500 0.1078
Volume 97.8 Å³ per formula unit, formation energy -523 kcal/mol

---

### LiFe6O4F8
Space group P1 (No. 1), 19 atoms in the conventional cell
Cell: a = 5.626 Å, b = 5.728 Å, c = 7.652 Å, α = 68.14 °, β = 69.62 °, γ = 70.31 °
Li ×1 at 0.3273 0.8418 0.1694
Fe ×1 at 0.6300 0.6660 0.8406
Fe ×1 at 0.3469 0.3104 0.6706
Fe ×1 at 0.7122 0.6356 0.3449
Fe ×1 at 0.3254 0.3586 0.1563
Fe ×1 at 0.9732 0.0157 0.5118
Fe ×1 at 0.9597 0.0148 0.9909
O ×1 at 0.9904 0.3381 0.3313
O ×1 at 0.6379 0.0103 0.6664
O ×1 at 0.2716 0.7095 0.9977
O ×1 at 0.6801 0.3158 0.0068
F ×1 at 0.0391 0.6258 0.6795
F ×1 at 0.3887 0.9523 0.3444
F ×1 at 0.9495 0.8770 0.3111
F ×1 at 0.2463 0.1999 0.9869
F ×1 at 0.5738 0.5562 0.6418
F ×1 at 0.7109 0.7768 0.0433
F ×1 at 0.4151 0.4667 0.3577
F ×1 at 0.0926 0.0995 0.6902
Volume 208.3 Å³ per formula unit, formation energy -965 kcal/mol